## Crystal structure (calculated, ±0.05 eV/atom)

### Cs2H2P2O7
Space group C2/c (No. 15), 52 atoms in the conventional cell
Cell: a = 7.899 Å, b = 8.994 Å, c = 11.340 Å, β = 90.58 °
Cs ×8; neighbours 10 O at 3.03–3.85 Å
P ×8; neighbours 4 O at 1.49–1.62 Å
H ×8; neighbours 1 O at 1.01 Å
O ×8; neighbours 1 H at 1.01 Å, 1 P at 1.57 Å, 3 Cs at 3.13–3.85 Å
O ×8; neighbours 1 P at 1.49 Å, 4 Cs at 3.08–3.41 Å
O ×8; neighbours 1 P at 1.50 Å, 2 Cs at 3.03–3.16 Å
O ×4; neighbours 2 P at 1.62 Å, 2 Cs at 3.20 Å
Volume 201.4 Å³ per formula unit, formation energy -2.262 eV/atom

* * *

## Crystal structures (±1.2 kcal/mol per atom)

Cs2H2SiP4O14
Space group P-1 (No. 2), 46 atoms in the conventional cell
Cell: a = 9.130 Å, b = 9.186 Å, c = 9.427 Å, α = 95.11 °, β = 111.20 °, γ = 113.48 °
Cs ×2 at 0.8066 0.6673 0.7837; neighbours 12 O at 3.00–3.90 Å
Cs ×2 at 0.2155 0.7408 0.5373; neighbours 12 O at 2.95–3.98 Å
Si ×1 at 0.5000 0.5000 0.0000; neighbours 6 O at 1.75–1.78 Å
Si ×1 at 0.5000 0.0000 0.0000; neighbours 6 O at 1.75–1.78 Å
P ×2 at 0.2414 0.1358 0.8547; neighbours 4 O at 1.48–1.61 Å
P ×2 at 0.2879 0.3427 0.6422; neighbours 4 O at 1.47–1.60 Å
P ×2 at 0.3102 0.8772 0.2008; neighbours 4 O at 1.48–1.60 Å
P ×2 at 0.2376 0.6399 0.9348; neighbours 4 O at 1.47–1.62 Å
H ×2 at 0.9164 0.0647 0.8108; neighbours 1 O at 1.01 Å
H ×2 at 0.4705 0.2461 0.6216; neighbours 1 O at 1.01 Å
O ×2 at 0.0747 0.0278 0.8628; neighbours 1 P at 1.48 Å, 2 Cs at 3.05–3.67 Å
O ×2 at 0.3440 0.3014 0.9793; neighbours 1 P at 1.52 Å, 1 Si at 1.75 Å, 1 Cs at 3.06 Å
O ×2 at 0.6397 0.9430 0.1429; neighbours 1 P at 1.52 Å, 1 Si at 1.77 Å, 1 Cs at 3.43 Å
O ×2 at 0.1926 0.1774 0.6869; neighbours 2 P at 1.60 Å, 1 Cs at 3.97 Å
O ×2 at 0.1576 0.3735 0.5200; neighbours 1 P at 1.47 Å, 3 Cs at 2.95–3.18 Å
O ×2 at 0.5990 0.5192 0.2034; neighbours 1 P at 1.53 Å, 1 Si at 1.76 Å, 2 Cs at 3.46–3.98 Å
O ×2 at 0.4104 0.3141 0.5761; neighbours 1 H at 1.01 Å, 1 P at 1.56 Å, 2 Cs at 3.31–3.44 Å
O ×2 at 0.5649 0.1450 0.6618; neighbours 1 P at 1.48 Å, 2 Cs at 3.17–3.52 Å
O ×2 at 0.3946 0.0064 0.1247; neighbours 1 P at 1.53 Å, 1 Si at 1.78 Å, 1 Cs at 3.48 Å
O ×2 at 0.8109 0.0796 0.7452; neighbours 1 H at 1.01 Å, 1 P at 1.54 Å, 2 Cs at 3.24–3.82 Å
O ×2 at 0.1830 0.7099 0.0615; neighbours 2 P at 1.60–1.62 Å, 2 Cs at 3.33–3.90 Å
O ×2 at 0.0734 0.5212 0.7976; neighbours 1 P at 1.47 Å, 3 Cs at 3.19–3.59 Å
O ×2 at 0.6396 0.4249 0.9659; neighbours 1 P at 1.54 Å, 1 Si at 1.78 Å, 1 Cs at 3.18 Å
O ×2 at 0.3477 0.7940 0.8975; neighbours 1 P at 1.53 Å, 1 Si at 1.75 Å, 1 Cs at 3.08 Å
Volume 325.3 Å³ per formula unit, formation energy -1296 kcal/mol

Cs2H8P2TeO13
Space group Cc (No. 9), 208 atoms in the conventional cell
Cell: a = 20.262 Å, b = 8.237 Å, c = 16.691 Å, β = 106.66 °
Cs ×4 at 0.1566 0.9674 0.9599; neighbours 12 O at 3.01–3.92 Å
Cs ×4 at 0.3418 0.4706 0.5401; neighbours 12 O at 2.98–3.97 Å
Cs ×4 at 0.4139 0.1522 0.3306; neighbours 10 O at 3.11–3.95 Å
Cs ×4 at 0.0851 0.6535 0.1691; neighbours 10 O at 3.09–3.91 Å
Te ×4 at 0.1294 0.4628 0.9263; neighbours 6 O at 1.90–1.92 Å
Te ×4 at 0.3700 0.9650 0.5737; neighbours 6 O at 1.90–1.93 Å
P ×4 at 0.4579 0.6545 0.3673; neighbours 4 O at 1.50–1.60 Å
P ×4 at 0.0460 0.1384 0.1274; neighbours 4 O at 1.49–1.60 Å
P ×4 at 0.3123 0.6930 0.2857; neighbours 4 O at 1.50–1.62 Å
P ×4 at 0.1885 0.1937 0.2150; neighbours 4 O at 1.50–1.61 Å
H ×4 at 0.2105 0.6780 0.3671; neighbours 1 O at 0.98 Å
H ×4 at 0.2889 0.1764 0.1332; neighbours 1 O at 0.99 Å
H ×4 at 0.4582 0.8629 0.0431; neighbours 1 O at 0.99 Å
H ×4 at 0.0423 0.3672 0.4590; neighbours 1 O at 0.98 Å
H ×4 at 0.2588 0.9940 0.2713; neighbours 1 O at 1.00 Å
H ×4 at 0.2417 0.4926 0.2301; neighbours 1 O at 1.00 Å
H ×4 at 0.4377 0.8072 0.5021; neighbours 1 O at 0.99 Å
H ×4 at 0.0618 0.3054 0.9983; neighbours 1 O at 0.99 Å
H ×4 at 0.3105 0.8301 0.4391; neighbours 1 O at 0.98 Å
H ×4 at 0.1897 0.3275 0.0609; neighbours 1 O at 0.98 Å
H ×4 at 0.3077 0.8743 0.1497; neighbours 1 O at 0.99 Å
H ×4 at 0.1914 0.3753 0.3504; neighbours 1 O at 0.99 Å
H ×4 at 0.4513 0.8642 0.1744; neighbours 1 O at 0.97 Å
H ×4 at 0.0493 0.3625 0.3260; neighbours 1 O at 0.98 Å
H ×4 at 0.4920 0.5045 0.4808; neighbours 1 O at 1.01 Å
H ×4 at 0.0006 0.1270 0.2339; neighbours 1 O at 1.01 Å
O ×4 at 0.0915 0.6173 0.9874; neighbours 1 H at 0.98 Å, 1 Te at 1.92 Å, 2 Cs at 3.09–3.26 Å
O ×4 at 0.4088 0.1218 0.5146; neighbours 1 H at 0.99 Å, 1 Te at 1.93 Å, 2 Cs at 3.11–3.26 Å
O ×4 at 0.0697 0.7049 0.4426; neighbours 1 H at 0.99 Å, 1 Te at 1.91 Å, 2 Cs at 3.19 Å
O ×4 at 0.4297 0.2026 0.0578; neighbours 1 H at 0.99 Å, 1 Te at 1.90 Å, 2 Cs at 3.19 Å
O ×4 at 0.3094 0.8634 0.2530; neighbours 1 P at 1.50 Å, 1 Cs at 3.20 Å
O ×4 at 0.1896 0.3643 0.2468; neighbours 1 P at 1.50 Å, 1 Cs at 3.20 Å
O ×4 at 0.3069 0.8756 0.0902; neighbours 1 H at 0.99 Å, 1 Te at 1.91 Å, 2 Cs at 3.11–3.28 Å
O ×4 at 0.1928 0.3780 0.4101; neighbours 1 H at 0.99 Å, 1 Te at 1.91 Å, 2 Cs at 3.11–3.26 Å
O ×4 at 0.1613 0.6950 0.3618; neighbours 1 H at 0.98 Å, 1 Te at 1.91 Å, 2 Cs at 3.16–3.24 Å
O ×4 at 0.3381 0.1929 0.1378; neighbours 1 H at 0.99 Å, 1 Te at 1.91 Å, 2 Cs at 3.16–3.23 Å
O ×4 at 0.4548 0.8103 0.4127; neighbours 1 P at 1.50 Å, 1 Cs at 3.14 Å
O ×4 at 0.0440 0.3042 0.0891; neighbours 1 P at 1.50 Å, 1 Cs at 3.18 Å
O ×4 at 0.0429 0.9976 0.0701; neighbours 1 P at 1.49 Å, 3 Cs at 3.27–3.97 Å
O ×4 at 0.4572 0.5029 0.4236; neighbours 1 H at 1.01 Å, 1 P at 1.57 Å, 3 Cs at 3.28–3.92 Å
O ×4 at 0.3888 0.6252 0.2936; neighbours 2 P at 1.60–1.62 Å, 1 Cs at 3.95 Å
O ×4 at 0.1130 0.1202 0.2061; neighbours 2 P at 1.60 Å, 1 Cs at 3.91 Å
O ×4 at 0.4381 0.9770 0.1766; neighbours 1 H at 0.97 Å, 1 Te at 1.93 Å, 2 Cs at 3.11–3.35 Å
O ×4 at 0.0612 0.4774 0.3245; neighbours 1 H at 0.98 Å, 1 Te at 1.92 Å, 2 Cs at 3.13–3.34 Å
O ×4 at 0.4866 0.6275 0.1706; neighbours 1 H at 1.01 Å, 1 P at 1.57 Å, 1 Cs at 3.22 Å
O ×4 at 0.0160 0.1483 0.3282; neighbours 1 P at 1.50 Å, 1 Cs at 3.20 Å
O ×4 at 0.2678 0.5843 0.2140; neighbours 1 H at 1.00 Å, 1 P at 1.56 Å, 2 Cs at 3.60–3.66 Å
O ×4 at 0.2346 0.0890 0.2875; neighbours 1 H at 1.00 Å, 1 P at 1.56 Å, 2 Cs at 3.54–3.69 Å
O ×4 at 0.2967 0.6682 0.3671; neighbours 1 P at 1.50 Å, 1 Cs at 3.21 Å
O ×4 at 0.2046 0.1693 0.1338; neighbours 1 P at 1.50 Å, 1 Cs at 3.24 Å
O ×4 at 0.3007 0.9202 0.4725; neighbours 1 H at 0.98 Å, 1 Te at 1.90 Å, 2 Cs at 3.01–3.89 Å
O ×4 at 0.1994 0.4164 0.0267; neighbours 1 H at 0.98 Å, 1 Te at 1.90 Å, 2 Cs at 2.98–3.89 Å
Volume 333.6 Å³ per formula unit, formation energy -1009 kcal/mol